# Crystal structures (calculated, machine-learned potential, ±0.07 eV per atom)

NiSm3GaS7
Space group P6_3 (No. 173), 24 atoms in the conventional cell
Cell: a = 9.681 Å, c = 6.099 Å
Sm ×6; neighbours 8 S at 2.78–3.73 Å
Ga ×2; neighbours 4 S at 2.23–2.27 Å
Ni ×2; neighbours 6 S at 2.44–2.52 Å
S ×6; neighbours 1 Ga at 2.27 Å, 3 Sm at 2.80–3.00 Å
S ×2; neighbours 1 Ga at 2.23 Å, 3 Sm at 2.78 Å
S ×6; neighbours 2 Ni at 2.44–2.52 Å, 4 Sm at 2.78–3.73 Å
Volume 247.5 Å³ per formula unit, formation energy −21.28 eV per formula unit
Same arrangement of atoms: Pr3MnGaS7, BeSm3CrS7, Sm3AlFeS7, Nd3MnAlS7

Ba2MnTeO6
Space group Fm-3m (No. 225), 40 atoms in the conventional cell
Cell: a = 8.183 Å
Ba ×8; neighbours 12 O at 2.90 Å
Mn ×4; neighbours 6 O at 2.17 Å
Te ×4; neighbours 6 O at 1.93 Å
O ×24; neighbours 1 Te at 1.93 Å, 1 Mn at 2.17 Å, 4 Ba at 2.90 Å
Volume 137.0 Å³ per formula unit, formation energy −24.40 eV per formula unit
Same arrangement of atoms: Ba2LuMoO6, Rb2InSbI6, K2AgGaF6, Sr2YbReO6

Ag2CaO4
Space group P1 (No. 1), 42 atoms in the conventional cell
Cell: a = 6.237 Å, b = 6.396 Å, c = 15.886 Å, α = 86.17 °, β = 87.10 °, γ = 63.28 °
Ca ×1; neighbours 5 O at 2.26–2.40 Å
Ca ×1; neighbours 6 O at 2.24–2.58 Å
Ca ×1; neighbours 7 O at 2.35–2.41 Å
Ca ×1; neighbours 6 O at 2.21–2.71 Å
Ca ×1; neighbours 7 O at 2.26–2.95 Å
Ca ×1; neighbours 7 O at 2.19–2.75 Å
Ag ×1; neighbours 6 O at 1.99–2.72 Å
Ag ×1; neighbours 6 O at 1.99–2.57 Å
Ag ×1; neighbours 4 O at 1.97–2.02 Å
Ag ×1; neighbours 6 O at 2.00–2.04 Å
Ag ×1; neighbours 5 O at 1.98–2.64 Å
Ag ×1; neighbours 4 O at 2.01–2.04 Å
Ag ×1; neighbours 4 O at 2.09–2.16 Å
Ag ×1; neighbours 5 O at 1.99–2.63 Å
Ag ×1; neighbours 5 O at 1.98–2.69 Å
Ag ×1; neighbours 4 O at 1.97–2.01 Å
Ag ×1; neighbours 4 O at 2.01–2.05 Å
Ag ×1; neighbours 4 O at 2.01–2.18 Å
O ×1; neighbours 2 Ag at 2.00 Å, 2 Ca at 2.28 Å
O ×1; neighbours 3 Ag at 2.00–2.72 Å, 1 Ca at 2.24 Å
O ×1; neighbours 2 Ag at 2.01–2.03 Å, 2 Ca at 2.29–2.36 Å
O ×1; neighbours 2 Ag at 1.99 Å, 2 Ca at 2.26–2.32 Å
O ×1; neighbours 2 Ag at 1.98–2.14 Å, 2 Ca at 2.29–2.41 Å
O ×1; neighbours 3 Ag at 2.02–2.16 Å, 1 Ca at 2.39 Å
O ×1; neighbours 2 Ag at 2.00–2.69 Å, 2 Ca at 2.21–2.52 Å
O ×1; neighbours 3 Ag at 2.02–2.16 Å, 1 Ca at 2.36 Å
O ×1; neighbours 4 Ag at 2.01–2.59 Å
O ×1; neighbours 2 Ag at 1.97–1.99 Å, 2 Ca at 2.29–2.40 Å
O ×1; neighbours 2 Ag at 1.97–2.03 Å, 2 Ca at 2.38 Å
O ×1; neighbours 2 Ag at 1.99–2.00 Å, 1 Ca at 2.35 Å
O ×1; neighbours 2 Ag at 2.01 Å, 2 Ca at 2.26–2.39 Å
O ×1; neighbours 2 Ag at 1.98 Å, 2 Ca at 2.19–2.58 Å
O ×1; neighbours 3 Ag at 2.02–2.04 Å, 1 Ca at 2.56 Å
O ×1; neighbours 2 Ag at 2.01 Å, 2 Ca at 2.40–2.95 Å
O ×1; neighbours 2 Ag at 2.04–2.09 Å, 2 Ca at 2.39–2.44 Å
O ×1; neighbours 3 Ag at 2.03–2.63 Å, 2 Ca at 2.42–2.72 Å
O ×1; neighbours 3 Ag at 1.99–2.18 Å, 1 Ca at 2.27 Å
O ×1; neighbours 3 Ag at 2.02–2.64 Å, 1 Ca at 2.75 Å
O ×1; neighbours 2 Ag at 1.99 Å, 2 Ca at 2.42–2.53 Å
O ×1; neighbours 2 Ag at 2.05–2.09 Å, 2 Ca at 2.36–2.51 Å
O ×1; neighbours 2 Ag at 2.00–2.01 Å, 2 Ca at 2.39–2.71 Å
O ×1; neighbours 2 Ag at 1.97–2.05 Å, 1 Ca at 2.26 Å
Volume 94.1 Å³ per formula unit, formation energy −5.99 eV per formula unit

K2UH6C2SO13
Space group P-1 (No. 2), 50 atoms in the conventional cell
Cell: a = 5.720 Å, b = 9.448 Å, c = 11.768 Å, α = 89.19 °, β = 85.13 °, γ = 81.86 °
K ×2; neighbours 8 O at 2.66–3.14 Å
K ×2; neighbours 8 O at 2.66–3.16 Å
U ×2; neighbours 7 O at 1.77–2.46 Å
H ×2; neighbours 1 O at 0.96 Å
H ×2; neighbours 1 O at 0.97 Å
H ×2; neighbours 1 O at 0.97 Å
H ×2; neighbours 1 O at 0.97 Å
H ×2; neighbours 1 O at 0.97 Å
H ×2; neighbours 1 O at 0.98 Å
C ×2; neighbours 2 O at 1.25 Å, 1 C at 1.54 Å
C ×2; neighbours 2 O at 1.25 Å, 1 C at 1.53 Å
S ×2; neighbours 4 O at 1.46–1.53 Å
O ×2; neighbours 1 C at 1.25 Å, 1 U at 2.45 Å
O ×2; neighbours 1 U at 1.78 Å
O ×2; neighbours 1 C at 1.25 Å, 1 U at 2.43 Å
O ×2; neighbours 1 S at 1.46 Å, 3 K at 2.66–2.78 Å
O ×2; neighbours 2 H at 0.96 Å, 2 K at 2.77–2.85 Å
O ×2; neighbours 1 S at 1.53 Å, 1 U at 2.25 Å, 1 K at 2.98 Å
O ×2; neighbours 1 S at 1.46 Å, 2 K at 2.75–3.16 Å
O ×2; neighbours 2 H at 0.97 Å, 2 K at 2.76–2.93 Å
O ×2; neighbours 1 C at 1.25 Å, 1 U at 2.45 Å
O ×2; neighbours 2 H at 0.97 Å, 2 K at 2.69–2.79 Å
O ×2; neighbours 1 S at 1.46 Å, 3 K at 2.66–3.00 Å
O ×2; neighbours 1 C at 1.26 Å, 1 U at 2.46 Å, 1 K at 3.14 Å
O ×2; neighbours 1 U at 1.77 Å
Volume 313.7 Å³ per formula unit, formation energy −44.43 eV per formula unit

---

# Crystal structures (±0.7 kcal/mol per atom)

### CdLa3Fe4O12
Space group P1 (No. 1), 20 atoms in the conventional cell
Cell: a = 5.447 Å, b = 5.482 Å, c = 7.792 Å, α = 89.86 °, β = 89.94 °, γ = 88.84 °
La ×1; neighbours 12 O at 2.44–3.26 Å
La ×1; neighbours 12 O at 2.37–3.22 Å
La ×1; neighbours 12 O at 2.45–3.35 Å
Cd ×1; neighbours 4 O at 2.26–2.31 Å
Fe ×1; neighbours 6 O at 1.94–2.05 Å
Fe ×1; neighbours 6 O at 1.94–2.10 Å
Fe ×1; neighbours 6 O at 1.95–2.05 Å
Fe ×1; neighbours 6 O at 1.86–2.05 Å
O ×1; neighbours 2 Fe at 1.94–1.97 Å, 1 Cd at 2.31 Å, 2 La at 2.48–3.08 Å
O ×1; neighbours 2 Fe at 1.91–2.02 Å, 1 Cd at 2.28 Å, 2 La at 2.66–2.88 Å
O ×1; neighbours 2 Fe at 2.01–2.05 Å, 4 La at 2.45–3.06 Å
O ×1; neighbours 2 Fe at 1.94–2.10 Å, 4 La at 2.41–3.08 Å
O ×1; neighbours 2 Fe at 1.86–2.01 Å, 3 La at 2.48–3.21 Å
O ×1; neighbours 2 Fe at 2.00–2.05 Å, 1 Cd at 2.26 Å, 3 La at 2.64–3.33 Å
O ×1; neighbours 2 Fe at 1.95–1.98 Å, 3 La at 2.45–2.77 Å
O ×1; neighbours 2 Fe at 1.98–2.01 Å, 3 La at 2.39–3.26 Å
O ×1; neighbours 2 Fe at 1.87–2.05 Å, 3 La at 2.49–2.77 Å
O ×1; neighbours 2 Fe at 1.99–2.00 Å, 3 La at 2.37–3.23 Å
O ×1; neighbours 2 Fe at 1.94 Å, 3 La at 2.44–3.22 Å
O ×1; neighbours 2 Fe at 2.01–2.05 Å, 1 Cd at 2.29 Å, 3 La at 2.62–3.35 Å
Volume 232.6 Å³ per formula unit, formation energy -1132 kcal/mol

### BaTe4O9
Space group C2/c (No. 15), 112 atoms in the conventional cell
Cell: a = 19.358 Å, b = 4.481 Å, c = 23.104 Å, β = 113.05 °
Ba ×8; neighbours 9 O at 2.63–3.27 Å
Te ×8; neighbours 4 O at 1.88–2.33 Å
Te ×8; neighbours 4 O at 1.84–2.16 Å
Te ×8; neighbours 4 O at 1.83–2.20 Å
Te ×8; neighbours 4 O at 1.82–2.30 Å
O ×8; neighbours 2 Te at 1.88–2.33 Å, 1 Ba at 3.27 Å
O ×8; neighbours 2 Te at 1.90–2.04 Å
O ×8; neighbours 2 Te at 1.94–2.04 Å, 1 Ba at 2.80 Å
O ×8; neighbours 2 Te at 1.90–2.16 Å, 1 Ba at 3.18 Å
O ×8; neighbours 1 Te at 1.84 Å, 3 Ba at 2.74–2.92 Å
O ×8; neighbours 1 Te at 1.83 Å, 2 Ba at 2.63–2.77 Å
O ×8; neighbours 3 Te at 1.93–2.30 Å
O ×8; neighbours 2 Te at 1.91–2.05 Å
O ×8; neighbours 1 Te at 1.82 Å, 1 Ba at 2.77 Å
Volume 230.5 Å³ per formula unit, formation energy -492 kcal/mol